# Ti2Se polymorphs (calculated, ±0.5 kcal/mol)

A) Pnma, 48.5 Å³ per formula unit, relative energy 0.5 kcal/mol; a = 17.808 Å, b = 3.450 Å, c = 9.464 Å
   Ti: 2 to 5 Se at 2.52–2.89 Å, 0 to 4 Ti at 2.76–2.89 Å
   Se: 7 to 9 Ti at 2.52–2.89 Å
B) Pnnm, 48.4 Å³ per formula unit, relative energy 0.0 kcal/mol; a = 11.685 Å, b = 14.473 Å, c = 3.436 Å
   Ti: 3 to 5 Se at 2.54–2.85 Å, 0 to 4 Ti at 2.80–2.90 Å
   Se: 7 to 9 Ti at 2.54–2.85 Å

---

# FeTi2Se4 polymorphs (±5 kJ/mol)

A) C2/m, 132.9 Å³ per formula unit, energy above the lowest 0.0 kJ/mol
   Ti: 6 Se at 2.53–2.64 Å
   Fe: 6 Se at 2.53–2.57 Å
   Se: 2 Fe at 2.57 Å, 3 Ti at 2.61–2.64 Å
   Se: 1 Fe at 2.53 Å, 3 Ti at 2.53 Å

B) P-3m1, 133.1 Å³ per formula unit, energy above the lowest 12.8 kJ/mol
   Ti: 6 Se at 2.51–2.67 Å
   Ti: 6 Se at 2.55–2.59 Å
   Fe: 6 Se at 2.56 Å
   Fe: 6 Se at 2.54–2.60 Å
   Se: 3 Fe at 2.60 Å, 3 Ti at 2.67 Å
   Se: 3 Ti at 2.51 Å
   Se: 3 Ti at 2.55–2.59 Å, 1 Fe at 2.56 Å
   Se: 2 Fe at 2.54 Å, 3 Ti at 2.58–2.59 Å

---

# Lowest-energy products of mixtures of solids, 0 K

3 TiSe2 + 2 In ⟶ 2 InSe + Ti3Se4
Formation energies (eV): TiSe2 -3.686; In 0.000; InSe -1.264; Ti3Se4 -9.458.
ΔE = 2×(-1.264) + 1×(-9.458) − 3×(-3.686) − 2×(0.000) ≈ -0.93 ± 0.4 eV

PtO2 + P2O5 ⟶ PtP2O7
Formation energies (eV): PtO2 -1.72; P2O5 -15.77; PtP2O7 -18.44.
ΔE = 1×(-18.44) − 1×(-1.72) − 1×(-15.77) = -0.95 ± 0.17 eV

LaI3 + SnI2: no products of lower energy found

---

# Bond lengths by coordination number

V(V)–Se: neighbours 4; average length, median 2.31 Å; average length, middle 80% 2.28–2.31 Å; crystals 5; example K2AgVSe4.

---

# Coordination of V by Se alone, 107 crystal sites

neighbours	share
6	73%
4	26%
other	1%

---

# Average voltages against Li, lowest structures at 0 K (±0.13 V)

{"composition without Li": "VSe2", "step": "VSe2 to LiVSe2", "Li per unit of it": "0 to 1", "voltage against Li metal (V)": "2.02"}
{"composition without Li": "ZrSe2", "step": "ZrSe2 to LiZrSe2", "Li per unit of it": "0 to 1", "voltage against Li metal (V)": "1.66"}
{"composition without Li": "GeSbTe3", "step": "GeSbTe3 to LiGeSbTe3", "Li per unit of it": "0 to 1", "voltage against Li metal (V)": "1.71"}
{"composition without Li": "TiTe2", "step": "TiTe2 to LiTi2Te4", "Li per unit of it": "0 to 0.5", "voltage against Li metal (V)": "1.54"}
{"composition without Li": "TiTe2", "step": "LiTi2Te4 to LiTiTe2", "Li per unit of it": "0.5 to 1", "voltage against Li metal (V)": "1.42"}

---

# Bond lengths by coordination number

| bond | neighbours | average length, median (Å) | average length, middle 80% (Å) | crystals | example |
| --- | --- | --- | --- | --- | --- |
| V–Se | 6 | 2.54 | 2.50–2.58 | 43 | NiV2Se4 |
| Nb–Se | 6 | 2.60 | 2.58–2.63 | 71 | NbSe2 |
| Ta–Se | 6 | 2.59 | 2.57–2.64 | 48 | CsTaSe3 |

---

# Co2VSe4 polymorphs (±5 kJ/mol)

a) Cm, 115.2 Å³ per formula unit, relative energy 0.0 kJ/mol
   V: 6 Se at 2.37–2.65 Å
   Co: 6 Se at 2.38–2.48 Å
   Co: 6 Se at 2.37–2.55 Å
   Se: 3 Co at 2.44–2.50 Å, 2 V at 2.57 Å
   Se: 4 Co at 2.48–2.55 Å, 1 V at 2.65 Å
   Se: 2 Co at 2.37–2.40 Å, 2 V at 2.43 Å
   Se: 1 V at 2.37 Å, 3 Co at 2.38 Å
b) C2/m, 119.0 Å³ per formula unit, relative energy 4.0 kJ/mol
   V: 6 Se at 2.50–2.52 Å
   Co: 6 Se at 2.35–2.48 Å
   Se: 3 Co at 2.35–2.38 Å, 1 V at 2.50 Å
   Se: 3 Co at 2.45–2.48 Å, 2 V at 2.52 Å